## Polymorphs of RbMg6FeO8 (calculated, ±2 kcal/mol)

1) P1, 227.1 Å³ per formula unit, relative energy 9.0 kcal/mol
   Rb: 5 O at 2.63–3.07 Å
   Mg: 3 to 4 O at 1.87–2.06 Å
   Fe: 4 O at 1.80–2.01 Å
   O: 0 to 4 Mg at 1.87–2.06 Å, 0 to 2 Fe at 1.80–2.01 Å, 0 to 2 Rb at 2.63–3.07 Å
2) Pm, 199.7 Å³ per formula unit, relative energy 0.0 kcal/mol
   Rb: 5 O at 2.58–2.75 Å
   Mg: 5 O at 1.96–2.18 Å
   Fe: 5 O at 1.86–2.06 Å
   O: 0 to 2 Fe at 1.86–2.06 Å, 3 to 5 Mg at 1.96–2.18 Å, 0 to 2 Rb at 2.58–2.75 Å